Relaxed crystal structures (calculated, from a machine-learned potential, ±1.2 kcal/mol per atom)

NiH16C4N10O2
Space group Pbca (No. 61), 132 atoms in the conventional cell
Cell: a = 6.766 Å, b = 7.093 Å, c = 22.033 Å
Ni ×4 at 0.5000 0.0000 0.5000
H ×8 at 0.6194 0.6650 0.5010
H ×8 at 0.6719 0.4389 0.4353
H ×8 at 0.5973 0.4657 0.3621
H ×8 at 0.3772 0.2023 0.4149
H ×8 at 0.2571 0.1477 0.3230
H ×8 at 0.3451 0.9594 0.2838
H ×8 at 0.8060 0.2778 0.3078
H ×8 at 0.5886 0.2116 0.2956
C ×8 at 0.5410 0.6901 0.4165
C ×8 at 0.4207 0.9670 0.3726
N ×8 at 0.5659 0.7615 0.4712
N ×8 at 0.5782 0.5036 0.4061
N ×8 at 0.4758 0.7850 0.3673
N ×8 at 0.4190 0.0672 0.4227
N ×8 at 0.3679 0.0514 0.3186
O ×8 at 0.6817 0.3146 0.2888
Volume 264.3 Å³ per formula unit, formation energy -251 kcal/mol

---

Li5Ti12O24
Space group P1 (No. 1), 41 atoms in the conventional cell
Cell: a = 4.993 Å, b = 8.840 Å, c = 9.619 Å, α = 89.99 °, β = 89.63 °, γ = 89.92 °
Li ×1 at 0.5717 0.5012 0.0308
Li ×1 at 0.4298 0.9985 0.9654
Li ×1 at 0.0604 0.9990 0.4732
Li ×1 at 0.0630 0.6674 0.4648
Li ×1 at 0.0656 0.3360 0.4689
Ti ×1 at 0.0001 0.5017 0.8548
Ti ×1 at 0.9715 0.1742 0.8575
Ti ×1 at 0.9673 0.8250 0.8576
Ti ×1 at 0.5157 0.8407 0.3604
Ti ×1 at 0.5335 0.4984 0.3559
Ti ×1 at 0.5115 0.1640 0.3570
Ti ×1 at 0.4873 0.6603 0.6412
Ti ×1 at 0.4769 0.0018 0.6439
Ti ×1 at 0.4886 0.3334 0.6416
Ti ×1 at 0.9931 0.9983 0.1413
Ti ×1 at 0.0331 0.3233 0.1340
Ti ×1 at 0.0349 0.6766 0.1353
O ×1 at 0.7980 0.8212 0.2248
O ×1 at 0.7898 0.5004 0.2116
O ×1 at 0.8048 0.1776 0.2243
O ×1 at 0.8046 0.6676 0.9661
O ×1 at 0.8065 0.3335 0.9651
O ×1 at 0.8008 0.9993 0.9625
O ×1 at 0.6940 0.6643 0.4600
O ×1 at 0.6977 0.3410 0.4622
O ×1 at 0.6967 0.9945 0.4645
O ×1 at 0.7013 0.8273 0.7209
O ×1 at 0.7101 0.1643 0.7237
O ×1 at 0.7034 0.5064 0.7234
O ×1 at 0.2793 0.9924 0.2852
O ×1 at 0.2922 0.6646 0.2862
O ×1 at 0.2874 0.3440 0.2854
O ×1 at 0.2897 0.5051 0.5347
O ×1 at 0.2870 0.1671 0.5283
O ×1 at 0.2909 0.8290 0.5322
O ×1 at 0.2044 0.1664 0.0391
O ×1 at 0.2018 0.5006 0.0390
O ×1 at 0.2029 0.8322 0.0364
O ×1 at 0.2030 1.0000 0.7906
O ×1 at 0.2038 0.6768 0.7755
O ×1 at 0.2003 0.3247 0.7768
Volume 424.5 Å³ per formula unit, formation energy -2918 kcal/mol